# Mixtures of solids and their lowest-energy products at 0 K (computed)

OsS2 + Co2S3: no products of lower energy found

CeBr3 + TlBr: no products of lower energy found

YN + Hf3N4: no products of lower energy found

2 AgI + 7 Hg = Ag2Hg5 + Hg2I2
Formation energies (kcal/mol): AgI -15; Hg 0; Ag2Hg5 -4; Hg2I2 -27.
ΔE = 1×(-4) + 1×(-27) − 2×(-15) − 7×(0) = -1 ± 5 kcal/mol

2 NdF3 + 3 Eu = 2 Nd + 3 EuF2
Formation energies (kcal/mol): NdF3 -406; Eu 0; Nd 0; EuF2 -288.
ΔE = 2×(0) + 3×(-288) − 2×(-406) − 3×(0) = -52 ± 5 kcal/mol

21 PdTe + 14 Al = 12 PdAl + Al2Te3 + 9 PdTe2
Formation energies (kcal/mol): PdTe -17.93; Al 0.00; PdAl -44.34; Al2Te3 -65.20; PdTe2 -25.44.
ΔE = 12×(-44.34) + 1×(-65.20) + 9×(-25.44) − 21×(-17.93) − 14×(0.00) ≈ -450 ± 40 kcal/mol